Relaxed crystal structure (calculated, ±0.05 eV per atom)

Lu2Co3Ga9
Space group Cmcm (No. 63), 56 atoms in the conventional cell
Cell: a = 12.563 Å, b = 7.286 Å, c = 9.271 Å
Lu ×8 at 0.6644 0.3331 0.2500; neighbours 11 Ga at 2.92–2.99 Å, 6 Co at 3.33–3.36 Å, 3 Lu at 4.13–4.23 Å
Ga ×16 at 0.1675 0.8332 0.5727; neighbours 3 Co at 2.45–2.52 Å, 5 Ga at 2.69–2.78 Å, 3 Lu at 2.93–2.99 Å
Ga ×8 at 0.5000 0.8328 0.5606; neighbours 3 Co at 2.49–2.54 Å, 5 Ga at 2.68–2.75 Å, 2 Lu at 2.97 Å
Ga ×4 at 0.5000 0.3804 0.7500; neighbours 2 Co at 2.48 Å, 6 Ga at 2.69–2.73 Å, 2 Lu at 2.94 Å
Ga ×8 at 0.3920 0.9441 0.2500; neighbours 2 Co at 2.49 Å, 6 Ga at 2.71–2.75 Å, 2 Lu at 2.92–2.97 Å
Co ×4 at 0.5000 0.5000 0.5000; neighbours 8 Ga at 2.48–2.52 Å, 4 Lu at 3.33 Å
Co ×8 at 0.3284 0.0000 0.5000; neighbours 8 Ga at 2.45–2.54 Å, 4 Lu at 3.33–3.36 Å
Volume 212.2 Å³ per formula unit, formation energy −7.42 eV per formula unit